Crystal structures (computed, ±0.03 eV per atom)

Bi2O3
Space group Cm (No. 8), 30 atoms in the conventional cell
Cell: a = 6.945 Å, b = 3.708 Å, c = 19.009 Å, β = 99.75 °
Bi ×2 at 0.9858 0.0000 0.9948; neighbours 5 O at 2.15–2.90 Å
Bi ×2 at 0.9371 0.0000 0.4928; neighbours 5 O at 2.11–2.86 Å
Bi ×2 at 0.6964 0.0000 0.1674; neighbours 7 O at 2.20–2.82 Å
Bi ×2 at 0.9781 0.5000 0.3310; neighbours 6 O at 2.14–2.72 Å
Bi ×2 at 0.8438 0.0000 0.6652; neighbours 5 O at 2.11–2.71 Å
Bi ×2 at 0.2111 0.0000 0.8338; neighbours 7 O at 2.18–2.92 Å
O ×2 at 0.5455 0.5000 0.1098; neighbours 4 Bi at 2.15–2.82 Å
O ×2 at 0.9313 0.5000 0.2167; neighbours 4 Bi at 2.14–2.54 Å
O ×2 at 0.7797 0.0000 0.3029; neighbours 4 Bi at 2.25–2.54 Å
O ×2 at 0.6502 0.5000 0.4260; neighbours 5 Bi at 2.11–2.86 Å
O ×2 at 0.0471 0.5000 0.5524; neighbours 3 Bi at 2.24–2.71 Å
O ×2 at 0.1905 0.0000 0.6863; neighbours 4 Bi at 2.21–2.78 Å
O ×2 at 0.9103 0.0000 0.7774; neighbours 4 Bi at 2.11–2.65 Å
O ×2 at 0.1287 0.5000 0.8903; neighbours 4 Bi at 2.26–2.92 Å
O ×2 at 0.8284 0.5000 0.0116; neighbours 3 Bi at 2.20–2.35 Å
Volume 80.4 Å³ per formula unit, formation energy -5.25 eV per formula unit

BiO2
Space group P-1 (No. 2), 12 atoms in the conventional cell
Cell: a = 5.517 Å, b = 6.208 Å, c = 6.253 Å, α = 76.45 °, β = 75.83 °, γ = 68.95 °
Bi ×2 at 0.5916 0.6233 0.2032; neighbours 7 O at 2.23–2.87 Å
Bi ×1 at 0.0000 0.0000 0.0000; neighbours 6 O at 2.09 Å
Bi ×1 at 0.0000 0.0000 0.5000; neighbours 6 O at 2.09–2.13 Å
O ×2 at 0.2208 0.0820 0.1799; neighbours 4 Bi at 2.10–2.87 Å
O ×2 at 0.8001 0.9001 0.3158; neighbours 3 Bi at 2.09–2.68 Å
O ×2 at 0.7275 0.3381 0.9788; neighbours 3 Bi at 2.09–2.32 Å
O ×2 at 0.2871 0.6698 0.5126; neighbours 3 Bi at 2.09–2.26 Å
Volume 47.8 Å³ per formula unit, formation energy -2.75 eV per formula unit

* * *

Crystal structures (±0.03 eV/atom)

Bi2O3
Space group P6_3mc (No. 186), 20 atoms in the conventional cell
Cell: a = 7.611 Å, c = 5.899 Å
Bi ×6 at 0.3511 0.1755 0.7247; neighbours 7 O at 2.17–2.75 Å
Bi ×2 at 0.3333 0.6667 0.7264; neighbours 6 O at 2.12–2.81 Å
O ×6 at 0.5381 0.0761 0.0108; neighbours 5 Bi at 2.12–2.75 Å
O ×6 at 0.7476 0.8738 0.8354; neighbours 4 Bi at 2.17–2.81 Å
Volume 74.0 Å³ per formula unit, formation energy -1.145 eV/atom

---

Bi2O3
Space group P-3m1 (No. 164), 5 atoms in the conventional cell
Cell: a = 3.855 Å, c = 5.821 Å
Bi ×2 at 0.6667 0.3333 0.2575; neighbours 7 O at 2.27–2.64 Å
O ×2 at 0.6667 0.3333 0.8679; neighbours 4 Bi at 2.27–2.34 Å
O ×1 at 0.0000 0.0000 0.5000; neighbours 6 Bi at 2.64 Å
Volume 74.9 Å³ per formula unit, formation energy -1.075 eV/atom

---

Bi2O3
Space group Cm (No. 8), 10 atoms in the conventional cell
Cell: a = 6.984 Å, b = 3.729 Å, c = 5.929 Å, β = 90.22 °
Bi ×2 at 0.8796 0.0000 0.0311; neighbours 6 O at 2.17–2.55 Å
Bi ×2 at 0.5764 0.0000 0.5433; neighbours 7 O at 2.17–2.86 Å
O ×2 at 0.7745 0.5000 0.8246; neighbours 5 Bi at 2.35–2.86 Å
O ×2 at 0.9132 0.0000 0.4485; neighbours 4 Bi at 2.26–2.48 Å
O ×2 at 0.5960 0.0000 0.1785; neighbours 4 Bi at 2.17–2.55 Å
Volume 77.2 Å³ per formula unit, formation energy -1.078 eV/atom

---

Bi2O3
Space group R-3c (No. 167), 30 atoms in the conventional cell
Cell: a = 6.362 Å, c = 13.503 Å
Bi ×12 at 0.3333 0.6667 0.8009; neighbours 6 O at 2.22–2.53 Å
O ×18 at 0.5808 0.6667 0.4167; neighbours 4 Bi at 2.22–2.53 Å
Volume 78.9 Å³ per formula unit, formation energy -1.137 eV/atom